# Crystal structures (calculated, machine-learned potential, ±0.7 kcal/mol per atom)

NaPrFe4O12
Space group P4/mmm (No. 123), 18 atoms in the conventional cell
Cell: a = 5.225 Å, c = 7.435 Å
Na ×1 at 0.0000 0.0000 0.0000; neighbours 12 O at 2.61–2.72 Å
Pr ×1 at 0.5000 0.5000 0.5000; neighbours 12 O at 2.52–2.61 Å
Fe ×4 at 0.5000 0.0000 0.7568; neighbours 6 O at 1.81–1.91 Å
O ×8 at 0.7428 0.7428 0.2614; neighbours 2 Fe at 1.85 Å, 1 Pr at 2.52 Å, 1 Na at 2.72 Å
O ×2 at 0.5000 0.0000 0.5000; neighbours 2 Fe at 1.91 Å, 2 Pr at 2.61 Å
O ×2 at 0.5000 0.0000 0.0000; neighbours 2 Fe at 1.81 Å, 2 Na at 2.61 Å
Volume 203.0 Å³ per formula unit, formation energy -548 kcal/mol

NaSrPrFeO6
Space group F-43m (No. 216), 40 atoms in the conventional cell
Cell: a = 7.976 Å
Na ×4 at 0.0000 0.0000 0.5000; neighbours 12 O at 2.82 Å
Sr ×4 at 0.0000 0.0000 0.0000; neighbours 12 O at 2.82 Å
Pr ×4 at 0.2500 0.7500 0.7500; neighbours 6 O at 2.14 Å
Fe ×4 at 0.7500 0.2500 0.2500; neighbours 6 O at 1.85 Å
O ×24 at 0.0177 0.2500 0.7500; neighbours 1 Fe at 1.85 Å, 1 Pr at 2.14 Å, 2 Sr at 2.82 Å, 2 Na at 2.82 Å
Volume 126.9 Å³ per formula unit, formation energy -521 kcal/mol

NaPrYFeO6
Space group F-43m (No. 216), 40 atoms in the conventional cell
Cell: a = 7.912 Å
Na ×4 at 0.2500 0.2500 0.2500; neighbours 12 O at 2.80 Å
Pr ×4 at 0.2500 0.2500 0.7500; neighbours 12 O at 2.80 Å
Y ×4 at 0.0000 0.5000 0.0000; neighbours 6 O at 2.14 Å
Fe ×4 at 0.5000 0.5000 0.0000; neighbours 6 O at 1.82 Å
O ×24 at 0.7301 0.5000 0.0000; neighbours 1 Fe at 1.82 Å, 1 Y at 2.14 Å, 2 Na at 2.80 Å, 2 Pr at 2.80 Å
Volume 123.8 Å³ per formula unit, formation energy -566 kcal/mol

NaPrFeZrO6
Space group F-43m (No. 216), 40 atoms in the conventional cell
Cell: a = 7.755 Å
Na ×4 at 0.2500 0.2500 0.7500; neighbours 12 O at 2.74 Å
Pr ×4 at 0.7500 0.7500 0.2500; neighbours 12 O at 2.74 Å
Zr ×4 at 0.0000 0.5000 0.0000; neighbours 6 O at 2.03 Å
Fe ×4 at 0.5000 0.5000 0.0000; neighbours 6 O at 1.85 Å
O ×24 at 0.0000 0.2383 0.0000; neighbours 1 Fe at 1.85 Å, 1 Zr at 2.03 Å, 2 Pr at 2.74 Å, 2 Na at 2.74 Å
Volume 116.6 Å³ per formula unit, formation energy -616 kcal/mol

NaFeS2O8
Space group P2_1/c (No. 14), 48 atoms in the conventional cell
Cell: a = 5.064 Å, b = 13.986 Å, c = 9.497 Å, β = 121.79 °
Na ×4 at 0.1566 0.5815 0.4237; neighbours 6 O at 2.30–2.85 Å
Fe ×4 at 0.7538 0.6543 0.9933; neighbours 6 O at 1.96–2.01 Å
S ×4 at 0.0138 0.8355 0.2462; neighbours 4 O at 1.43–1.49 Å
S ×4 at 0.4396 0.9403 0.6962; neighbours 4 O at 1.45–1.48 Å
O ×4 at 0.9601 0.9363 0.2245; neighbours 1 S at 1.43 Å, 1 Na at 2.36 Å
O ×4 at 0.6379 0.9697 0.8669; neighbours 1 S at 1.45 Å, 3 Na at 2.30–2.85 Å
O ×4 at 0.6814 0.5205 0.9204; neighbours 1 S at 1.47 Å, 1 Fe at 1.96 Å
O ×4 at 0.1747 0.6144 0.1814; neighbours 1 S at 1.48 Å, 1 Fe at 2.01 Å, 1 Na at 2.40 Å
O ×4 at 0.6144 0.8759 0.6511; neighbours 1 S at 1.48 Å, 1 Fe at 2.01 Å, 1 Na at 2.67 Å
O ×4 at 0.8146 0.7859 0.0860; neighbours 1 S at 1.48 Å, 1 Fe at 1.99 Å
O ×4 at 0.3405 0.8101 0.3036; neighbours 1 S at 1.49 Å, 1 Fe at 1.98 Å
O ×4 at 0.9470 0.7037 0.8699; neighbours 1 S at 1.49 Å, 1 Fe at 2.00 Å
Volume 143.0 Å³ per formula unit, formation energy -481 kcal/mol

Na6FeS4O16
Space group P2_1/c (No. 14), 54 atoms in the conventional cell
Cell: a = 9.585 Å, b = 9.201 Å, c = 8.144 Å, β = 113.10 °
Na ×4 at 0.4352 0.6523 0.5803; neighbours 7 O at 2.33–2.96 Å
Na ×4 at 0.3139 0.5125 0.9648; neighbours 6 O at 2.29–2.44 Å
Na ×4 at 0.1169 0.1300 0.6884; neighbours 7 O at 2.27–2.74 Å
Fe ×2 at 0.0000 0.5000 0.5000; neighbours 6 O at 2.09–2.17 Å
S ×4 at 0.1435 0.8025 0.7171; neighbours 4 O at 1.47–1.49 Å
S ×4 at 0.6577 0.8467 0.8389; neighbours 4 O at 1.46–1.50 Å
O ×4 at 0.0255 0.6870 0.6544; neighbours 1 S at 1.49 Å, 1 Fe at 2.09 Å, 1 Na at 2.27 Å
O ×4 at 0.1335 0.8933 0.5643; neighbours 1 S at 1.47 Å, 3 Na at 2.34–2.48 Å
O ×4 at 0.6409 0.5880 0.4935; neighbours 1 S at 1.46 Å, 3 Na at 2.33–2.74 Å
O ×4 at 0.2936 0.7348 0.8004; neighbours 1 S at 1.47 Å, 3 Na at 2.39–2.75 Å
O ×4 at 0.1125 0.8941 0.8471; neighbours 1 S at 1.47 Å, 1 Fe at 2.17 Å, 2 Na at 2.54–2.96 Å
O ×4 at 0.5327 0.8910 0.6723; neighbours 1 S at 1.47 Å, 3 Na at 2.29–2.44 Å
O ×4 at 0.1991 0.1026 0.1756; neighbours 1 S at 1.50 Å, 1 Fe at 2.11 Å, 2 Na at 2.42–2.60 Å
O ×4 at 0.3372 0.1875 0.6468; neighbours 1 S at 1.47 Å, 3 Na at 2.32–2.45 Å
Volume 330.3 Å³ per formula unit, formation energy -1239 kcal/mol